# Crystal structures (computed, ±5 kJ/mol per atom)

YH2C2O6
Space group Cmcm (No. 63), 88 atoms in the conventional cell
Cell: a = 14.942 Å, b = 7.781 Å, c = 9.470 Å
Y ×8 at 0.7928 0.5000 0.5000; neighbours 9 O at 2.33–2.43 Å
H ×16 at 0.8995 0.1036 0.4958; neighbours 1 O at 0.97 Å
C ×8 at 0.0000 0.4012 0.0068; neighbours 2 O at 1.25 Å, 1 C at 1.54 Å
C ×8 at 0.7751 0.3071 0.7500; neighbours 3 O at 1.27–1.29 Å
O ×16 at 0.7470 0.2547 0.3693; neighbours 1 C at 1.27 Å, 2 Y at 2.38–2.41 Å
O ×16 at 0.9252 0.3297 0.4884; neighbours 1 C at 1.25 Å, 1 Y at 2.38 Å
O ×8 at 0.8200 0.4490 0.7500; neighbours 1 C at 1.29 Å, 2 Y at 2.43 Å
O ×8 at 0.6368 0.5000 0.5000; neighbours 2 H at 0.97 Å, 1 Y at 2.33 Å
Volume 137.6 Å³ per formula unit, formation energy -2131 kJ/mol

Mg3Zn
Space group Pm-3m (No. 221), 4 atoms in the conventional cell
Cell: a = 4.321 Å
Mg ×3 at 0.0000 0.0000 0.5000; neighbours 4 Zn at 3.06 Å, 8 Mg at 3.06 Å
Zn ×1 at 0.5000 0.5000 0.5000; neighbours 12 Mg at 3.06 Å
Volume 80.7 Å³ per formula unit, formation energy 2 kJ/mol

KEuMo2O8
Space group P-1 (No. 2), 24 atoms in the conventional cell
Cell: a = 5.282 Å, b = 6.898 Å, c = 10.617 Å, α = 75.66 °, β = 76.57 °, γ = 67.50 °
K ×2 at 0.1168 0.1949 0.5562; neighbours 8 O at 2.62–2.93 Å
Eu ×2 at 0.1217 0.6854 0.0621; neighbours 8 O at 2.32–2.49 Å
Mo ×2 at 0.3664 0.5617 0.7143; neighbours 4 O at 1.72–1.86 Å
Mo ×2 at 0.3835 0.0707 0.1716; neighbours 4 O at 1.71–1.83 Å
O ×2 at 0.7982 0.9850 0.9331; neighbours 1 Mo at 1.82 Å, 2 Eu at 2.46–2.48 Å
O ×2 at 0.4581 0.3134 0.0874; neighbours 1 Mo at 1.83 Å, 2 Eu at 2.41–2.49 Å
O ×2 at 0.1172 0.5611 0.8700; neighbours 1 Mo at 1.86 Å, 2 Eu at 2.37–2.41 Å
O ×2 at 0.6953 0.8580 0.1962; neighbours 1 Mo at 1.76 Å, 1 Eu at 2.41 Å, 1 K at 2.91 Å
O ×2 at 0.4103 0.8054 0.6521; neighbours 1 Mo at 1.73 Å, 2 K at 2.62–2.93 Å
O ×2 at 0.7482 0.4982 0.4053; neighbours 1 Mo at 1.72 Å, 2 K at 2.62–2.72 Å
O ×2 at 0.3006 0.6282 0.2538; neighbours 1 Mo at 1.79 Å, 1 Eu at 2.32 Å, 1 K at 2.74 Å
O ×2 at 0.8301 0.9125 0.6800; neighbours 1 Mo at 1.71 Å, 2 K at 2.71–2.81 Å
Volume 171.0 Å³ per formula unit, formation energy -2867 kJ/mol

ErAs
Space group Fm-3m (No. 225), 8 atoms in the conventional cell
Cell: a = 5.734 Å
Er ×4 at 0.0000 0.5000 0.0000; neighbours 6 As at 2.87 Å, 12 Er at 4.05 Å
As ×4 at 0.0000 0.5000 0.5000; neighbours 6 Er at 2.87 Å
Volume 47.1 Å³ per formula unit, formation energy -338 kJ/mol

CuMo3Cl7
Space group Pn-3 (No. 201), 88 atoms in the conventional cell, origin choice 2
Cell: a = 12.702 Å
Cu ×8 at 0.9365 0.9365 0.9365; neighbours 3 Cl at 2.25 Å
Mo ×24 at 0.3623 0.5273 0.4657; neighbours 5 Cl at 2.45–2.48 Å, 4 Mo at 2.59 Å
Cl ×24 at 0.1880 0.4289 0.8751; neighbours 3 Mo at 2.45–2.46 Å
Cl ×8 at 0.6380 0.8620 0.8620; neighbours 3 Mo at 2.48 Å
Cl ×24 at 0.8197 0.0684 0.9159; neighbours 1 Cu at 2.25 Å, 1 Mo at 2.45 Å
Volume 256.1 Å³ per formula unit, formation energy -1085 kJ/mol

MgFe2O5
Space group P-1 (No. 2), 16 atoms in the conventional cell
Cell: a = 5.073 Å, b = 5.378 Å, c = 6.949 Å, α = 107.67 °, β = 90.64 °, γ = 116.95 °
Mg ×1 at 0.0000 0.0000 0.0000; neighbours 6 O at 2.04–2.11 Å
Mg ×1 at 0.0000 0.0000 0.5000; neighbours 6 O at 2.02–2.07 Å
Fe ×2 at 0.3515 0.7204 0.7873; neighbours 6 O at 1.85–2.19 Å
Fe ×2 at 0.3832 0.7634 0.2893; neighbours 6 O at 1.75–2.00 Å
O ×2 at 0.5633 0.8317 0.5537; neighbours 3 Fe at 1.90–2.05 Å, 1 Mg at 2.07 Å
O ×2 at 0.2667 0.8338 0.0659; neighbours 3 Fe at 1.85–2.19 Å, 1 Mg at 2.04 Å
O ×2 at 0.6356 0.5831 0.8277; neighbours 2 Fe at 1.75–1.95 Å, 1 Mg at 2.11 Å
O ×2 at 0.9920 0.3781 0.6584; neighbours 2 Fe at 1.79–1.85 Å, 1 Mg at 2.02 Å
O ×2 at 0.2246 0.0127 0.7523; neighbours 2 Fe at 1.88–2.02 Å, 2 Mg at 2.05–2.08 Å
Volume 79.3 Å³ per formula unit, formation energy -1326 kJ/mol

Li3Mn4O8
Space group C2/c (No. 15), 60 atoms in the conventional cell
Cell: a = 9.853 Å, b = 5.776 Å, c = 10.666 Å, β = 107.52 °
Li ×4 at 0.7500 0.7500 0.0000; neighbours 6 O at 2.01–2.05 Å
Li ×8 at 0.6842 0.7457 0.7879; neighbours 4 O at 1.88–2.09 Å
Mn ×4 at 0.0000 0.0000 0.5000; neighbours 6 O at 1.93–2.11 Å
Mn ×4 at 0.0000 0.5000 0.5000; neighbours 6 O at 1.90–1.93 Å
Mn ×4 at 0.2500 0.7500 0.0000; neighbours 6 O at 1.90–1.93 Å
Mn ×4 at 0.0000 0.7503 0.7500; neighbours 6 O at 2.15–2.17 Å
O ×8 at 0.1248 0.7254 0.1042; neighbours 1 Li at 1.88 Å, 3 Mn at 1.90–2.11 Å
O ×8 at 0.1293 0.5130 0.8958; neighbours 3 Mn at 1.93–2.17 Å, 2 Li at 2.04–2.09 Å
O ×8 at 0.1297 0.0153 0.3962; neighbours 3 Mn at 1.92–2.17 Å, 2 Li at 2.05–2.07 Å
O ×8 at 0.8912 0.7467 0.8975; neighbours 3 Mn at 1.92–2.15 Å, 2 Li at 2.01 Å
Volume 144.7 Å³ per formula unit, formation energy -3037 kJ/mol

TmFe2
Space group Fd-3m (No. 227), 24 atoms in the conventional cell, origin choice 2
Cell: a = 7.231 Å
Tm ×8 at 0.6250 0.6250 0.1250; neighbours 12 Fe at 3.00 Å, 4 Tm at 3.13 Å
Fe ×16 at 0.5000 0.5000 0.5000; neighbours 6 Fe at 2.56 Å, 6 Tm at 3.00 Å
Volume 47.3 Å³ per formula unit, formation energy -32 kJ/mol


### CaH12B12O8
Space group P2_12_12_1 (No. 19), 132 atoms in the conventional cell
Cell: a = 10.666 Å, b = 11.096 Å, c = 12.000 Å
Ca ×4 at 0.6781 0.6766 0.6454; neighbours 2 O at 2.30–2.59 Å, 6 H at 2.33–2.53 Å, 6 B at 2.83–2.91 Å
B ×4 at 0.8644 0.6196 0.4857; neighbours 1 H at 1.20 Å, 5 B at 1.76–1.78 Å, 1 Ca at 2.83 Å
B ×4 at 0.9265 0.7376 0.4054; neighbours 1 H at 1.20 Å, 5 B at 1.76–1.78 Å, 1 Ca at 2.91 Å
B ×4 at 0.0149 0.0881 0.1107; neighbours 1 H at 1.19 Å, 5 B at 1.77–1.78 Å
B ×4 at 0.6447 0.5116 0.9023; neighbours 1 H at 1.19 Å, 5 B at 1.77 Å
B ×4 at 0.2192 0.9228 0.5749; neighbours 1 H at 1.20 Å, 5 B at 1.76–1.79 Å, 1 Ca at 2.90 Å
B ×4 at 0.7634 0.7307 0.4266; neighbours 1 H at 1.20 Å, 5 B at 1.76–1.78 Å, 1 Ca at 2.84 Å
B ×4 at 0.6777 0.2299 0.7936; neighbours 1 H at 1.19 Å, 5 B at 1.77 Å
B ×4 at 0.4588 0.8186 0.7296; neighbours 1 O at 1.45 Å, 5 B at 1.77 Å
B ×4 at 0.5861 0.4722 0.7684; neighbours 1 H at 1.20 Å, 5 B at 1.76–1.78 Å, 1 Ca at 2.88 Å
B ×4 at 0.7492 0.4793 0.7906; neighbours 1 H at 1.20 Å, 5 B at 1.76–1.78 Å, 1 Ca at 2.90 Å
B ×4 at 0.1929 0.8298 0.6946; neighbours 1 H at 1.19 Å, 5 B at 1.77–1.79 Å
B ×4 at 0.6858 0.3607 0.7082; neighbours 1 H at 1.19 Å, 5 B at 1.78 Å
H ×4 at 0.8832 0.6137 0.5841; neighbours 1 B at 1.20 Å, 1 Ca at 2.41 Å
H ×4 at 0.9874 0.8155 0.4487; neighbours 1 B at 1.20 Å, 1 Ca at 2.33 Å
H ×4 at 0.9110 0.0613 0.0839; neighbours 1 B at 1.19 Å
H ×4 at 0.6365 0.6091 0.9422; neighbours 1 B at 1.19 Å
H ×4 at 0.1345 0.9598 0.5186; neighbours 1 B at 1.20 Å, 1 Ca at 2.53 Å
H ×4 at 0.7097 0.8030 0.4835; neighbours 1 B at 1.20 Å, 1 Ca at 2.42 Å
H ×4 at 0.6856 0.1315 0.7558; neighbours 1 B at 1.19 Å
H ×4 at 0.5537 0.7334 0.8542; neighbours 1 O at 0.96 Å
H ×4 at 0.5278 0.5404 0.7109; neighbours 1 B at 1.20 Å, 1 Ca at 2.34 Å
H ×4 at 0.8150 0.5563 0.7517; neighbours 1 B at 1.20 Å, 1 Ca at 2.35 Å
H ×4 at 0.0905 0.8015 0.7230; neighbours 1 B at 1.19 Å
H ×4 at 0.7018 0.3558 0.6103; neighbours 1 B at 1.19 Å
O ×4 at 0.6916 0.8861 0.0291; neighbours 1 O at 1.21 Å
O ×4 at 0.8458 0.8454 0.6584; neighbours 1 O at 1.28 Å, 1 Ca at 2.59 Å
O ×4 at 0.8167 0.9417 0.8131; neighbours 1 O at 1.25 Å
O ×4 at 0.8742 0.9335 0.7226; neighbours 2 O at 1.25–1.28 Å
O ×4 at 0.9143 0.7093 0.8968; neighbours 1 O at 1.21 Å
O ×4 at 0.5705 0.7736 0.7848; neighbours 1 H at 0.96 Å, 1 B at 1.45 Å, 1 Ca at 2.30 Å
O ×4 at 0.9529 0.7802 0.9648; neighbours 1 O at 1.21 Å
O ×4 at 0.1189 0.5466 0.0165; neighbours 1 O at 1.21 Å
Volume 355.0 Å³ per formula unit, formation energy −1014 kJ/mol

### Mg16CdAl12
Space group I-43m (No. 217), 58 atoms in the conventional cell
Cell: a = 10.495 Å
Mg ×24 at 0.1431 0.8569 0.4571; neighbours 5 Al at 2.89–3.15 Å, 7 Mg at 3.05–3.15 Å
Mg ×8 at 0.8312 0.1688 0.1688; neighbours 3 Mg at 3.05 Å, 1 Cd at 3.07 Å, 6 Al at 3.07 Å
Al ×24 at 0.5915 0.4085 0.2222; neighbours 3 Al at 2.72–2.77 Å, 7 Mg at 2.89–3.15 Å, 1 Cd at 3.22 Å
Cd ×2 at 0.0000 0.0000 0.0000; neighbours 4 Mg at 3.07 Å, 12 Al at 3.22 Å
Volume 578.0 Å³ per formula unit, formation energy −34 kJ/mol
Same arrangement of atoms: Mg16Al12Sn, Mg16Al12Pb, CsMg16Al12, Mg16CrAl12